Crystal structures (calculated, from a machine-learned potential, ±0.05 eV per atom)

CaCo2Mn4O12
Space group C2 (No. 5), 38 atoms in the conventional cell
Cell: a = 8.469 Å, b = 4.884 Å, c = 10.127 Å, β = 98.54 °
Ca ×2 at 0.5000 0.4084 0.5000; neighbours 6 O at 2.35–2.38 Å
Mn ×4 at 0.4561 0.7478 0.2222; neighbours 6 O at 1.87–1.94 Å, 2 Mn at 2.82 Å
Mn ×4 at 0.3764 0.2458 0.7777; neighbours 6 O at 1.87–1.94 Å, 2 Mn at 2.82 Å
Co ×4 at 0.2895 0.2453 0.2270; neighbours 6 O at 1.89–1.94 Å
O ×4 at 0.7271 0.9130 0.8696; neighbours 2 Mn at 1.87 Å, 1 Co at 1.89 Å
O ×4 at 0.3097 0.5802 0.3272; neighbours 1 Co at 1.92 Å, 2 Mn at 1.93 Å, 1 Ca at 2.35 Å
O ×4 at 0.4396 0.4121 0.1309; neighbours 2 Mn at 1.88 Å, 1 Co at 1.90 Å
O ×4 at 0.3623 0.5760 0.6722; neighbours 2 Mn at 1.93 Å, 1 Co at 1.94 Å, 1 Ca at 2.38 Å
O ×4 at 0.3936 0.9127 0.8696; neighbours 2 Mn at 1.87 Å, 1 Co at 1.89 Å
O ×4 at 0.4759 0.0816 0.3273; neighbours 1 Co at 1.92 Å, 2 Mn at 1.93 Å, 1 Ca at 2.35 Å
Volume 207.1 Å³ per formula unit, formation energy −35.24 eV per formula unit

---

Rb2MnH2OF5
Space group Cmcm (No. 63), 44 atoms in the conventional cell
Cell: a = 9.326 Å, b = 7.972 Å, c = 8.324 Å
Rb ×8 at 0.7147 0.7182 0.7500; neighbours 10 F at 2.83–3.39 Å, 2 O at 2.93–3.24 Å
Mn ×4 at 0.0000 0.5000 0.0000; neighbours 6 F at 1.85–2.08 Å
H ×8 at 0.5000 0.3761 0.8435; neighbours 1 O at 0.97 Å
O ×4 at 0.5000 0.4491 0.7500; neighbours 2 H at 0.97 Å, 4 Rb at 2.93–3.24 Å
F ×4 at 0.5000 0.9983 0.2500; neighbours 2 Mn at 2.08 Å, 4 Rb at 3.02–3.17 Å
F ×8 at 0.1979 0.5000 0.0000; neighbours 1 Mn at 1.85 Å, 4 Rb at 2.83–3.07 Å
F ×8 at 0.5000 0.2336 0.0027; neighbours 1 Mn at 1.86 Å, 4 Rb at 2.90–3.39 Å
Volume 154.7 Å³ per formula unit, formation energy −27.32 eV per formula unit

---

Na3LaZrSiP2O12
Space group Cc (No. 9), 240 atoms in the conventional cell
Cell: a = 15.832 Å, b = 9.125 Å, c = 22.436 Å, β = 91.32 °
Na ×4 at 0.5184 0.5550 0.4960; neighbours 5 O at 2.33–2.55 Å
Na ×4 at 0.8574 0.5089 0.1563; neighbours 6 O at 2.36–2.97 Å
Na ×4 at 0.6556 0.0068 0.8415; neighbours 6 O at 2.39–2.80 Å
Na ×4 at 0.9988 0.3168 0.7741; neighbours 7 O at 2.32–2.71 Å
Na ×4 at 0.8105 0.8266 0.7425; neighbours 8 O at 2.23–2.99 Å
Na ×4 at 0.8341 0.8784 0.4355; neighbours 7 O at 2.30–2.95 Å
Na ×4 at 0.6542 0.3218 0.4171; neighbours 7 O at 2.30–2.82 Å
Na ×4 at 0.8484 0.8773 0.0905; neighbours 7 O at 2.29–3.00 Å
Na ×4 at 0.6726 0.3580 0.1296; neighbours 7 O at 2.23–2.96 Å
La ×4 at 0.5082 0.4258 0.6662; neighbours 8 O at 2.22–3.03 Å
La ×4 at 0.8364 0.4881 0.3090; neighbours 8 O at 2.27–3.37 Å
La ×4 at 0.6569 0.9954 0.9945; neighbours 7 O at 2.30–2.88 Å
Zr ×4 at 0.9995 0.0052 0.3507; neighbours 6 O at 2.04–2.17 Å
Zr ×4 at 0.8379 0.5051 0.0109; neighbours 6 O at 1.99–2.16 Å
Zr ×4 at 0.6635 0.9950 0.6808; neighbours 6 O at 2.03–2.20 Å
Si ×4 at 0.6405 0.6694 0.7558; neighbours 4 O at 1.60–1.69 Å
Si ×4 at 0.8332 0.1979 0.4047; neighbours 4 O at 1.60–1.65 Å
Si ×4 at 0.8142 0.1832 0.0864; neighbours 4 O at 1.59–1.69 Å
P ×4 at 0.8481 0.1391 0.7417; neighbours 4 O at 1.51–1.57 Å
P ×4 at 0.5050 0.1748 0.7577; neighbours 4 O at 1.50–1.57 Å
P ×4 at 0.6846 0.6512 0.4112; neighbours 4 O at 1.51–1.55 Å
P ×4 at 0.9768 0.6787 0.4194; neighbours 4 O at 1.51–1.55 Å
P ×4 at 0.5141 0.1830 0.0795; neighbours 4 O at 1.52–1.56 Å
P ×4 at 0.6807 0.7051 0.0756; neighbours 4 O at 1.51–1.57 Å
O ×4 at 0.8825 0.0603 0.6882; neighbours 1 P at 1.51 Å, 2 Na at 2.32–2.72 Å, 1 La at 2.40 Å
O ×4 at 0.9202 0.6682 0.7233; neighbours 1 P at 1.53 Å, 2 Na at 2.31–2.41 Å, 2 La at 2.76–3.03 Å
O ×4 at 0.5709 0.6268 0.7062; neighbours 1 Si at 1.60 Å, 1 La at 2.26 Å, 2 Na at 2.39–2.59 Å
O ×4 at 0.5942 0.3650 0.3198; neighbours 1 Si at 1.66 Å, 1 Zr at 2.10 Å, 2 Na at 2.39–2.45 Å
O ×4 at 0.5137 0.6655 0.2831; neighbours 1 P at 1.57 Å, 1 Zr at 2.12 Å, 1 La at 2.75 Å
O ×4 at 0.8994 0.9165 0.2978; neighbours 1 P at 1.57 Å, 1 Zr at 2.12 Å, 2 Na at 2.71–2.99 Å
O ×4 at 0.7266 0.6039 0.3546; neighbours 1 P at 1.51 Å, 1 La at 2.29 Å
O ×4 at 0.8225 0.2505 0.3368; neighbours 1 Si at 1.60 Å, 1 Na at 2.23 Å, 1 La at 2.27 Å
O ×4 at 0.9212 0.6552 0.3646; neighbours 1 P at 1.51 Å, 1 La at 2.37 Å, 2 Na at 2.41–2.95 Å
O ×4 at 0.9246 0.3625 0.9748; neighbours 1 P at 1.55 Å, 1 Zr at 2.07 Å, 1 Na at 2.76 Å
O ×4 at 0.8469 0.6564 0.9473; neighbours 1 Si at 1.65 Å, 1 Zr at 1.99 Å, 1 La at 3.37 Å
O ×4 at 0.7296 0.4238 0.9653; neighbours 1 P at 1.55 Å, 1 Zr at 2.11 Å, 1 Na at 2.82 Å
O ×4 at 0.5643 0.1853 0.0224; neighbours 1 P at 1.52 Å, 1 La at 2.36 Å, 1 Na at 2.55 Å
O ×4 at 0.6359 0.7319 0.0162; neighbours 1 P at 1.52 Å, 1 Na at 2.30 Å, 1 La at 2.48 Å
O ×4 at 0.7833 0.0874 0.0299; neighbours 1 Si at 1.61 Å, 1 La at 2.30 Å, 2 Na at 2.30–2.55 Å
O ×4 at 0.7508 0.8646 0.6427; neighbours 1 Si at 1.69 Å, 1 Zr at 2.03 Å, 2 Na at 2.39–2.44 Å
O ×4 at 0.6860 0.1434 0.6083; neighbours 1 P at 1.57 Å, 1 Zr at 2.15 Å, 1 Na at 2.62 Å, 1 La at 2.88 Å
O ×4 at 0.5693 0.8916 0.6295; neighbours 1 P at 1.56 Å, 1 Zr at 2.09 Å, 1 Na at 2.80 Å
O ×4 at 0.9108 0.8566 0.5991; neighbours 1 Si at 1.59 Å, 1 La at 2.22 Å, 1 Na at 2.63 Å
O ×4 at 0.6363 0.4089 0.6125; neighbours 1 P at 1.51 Å, 1 Na at 2.23 Å, 1 La at 2.39 Å
O ×4 at 0.9916 0.1588 0.5934; neighbours 1 P at 1.52 Å, 3 Na at 2.29–2.96 Å, 1 La at 2.69 Å
O ×4 at 0.5926 0.5923 0.4090; neighbours 1 P at 1.55 Å, 1 Zr at 2.10 Å, 2 Na at 2.33–2.66 Å
O ×4 at 0.9172 0.0934 0.4096; neighbours 1 Si at 1.64 Å, 1 Zr at 2.04 Å, 2 Na at 2.44–2.51 Å
O ×4 at 0.9940 0.8461 0.4225; neighbours 1 P at 1.55 Å, 1 Zr at 2.17 Å, 3 Na at 2.54–2.57 Å
O ×4 at 0.7308 0.3987 0.2413; neighbours 1 Si at 1.60 Å, 1 La at 2.38 Å, 3 Na at 2.41–2.97 Å
O ×4 at 0.5094 0.9411 0.3050; neighbours 1 P at 1.50 Å, 2 Na at 2.32–2.48 Å, 1 La at 2.78 Å
O ×4 at 0.8588 0.6946 0.2365; neighbours 1 P at 1.53 Å, 2 Na at 2.36–2.47 Å, 1 La at 2.52 Å
O ×4 at 0.9339 0.5879 0.0716; neighbours 1 P at 1.54 Å, 1 Zr at 2.15 Å, 2 Na at 2.39–3.00 Å
O ×4 at 0.7732 0.6592 0.0666; neighbours 1 P at 1.54 Å, 1 Zr at 2.16 Å, 2 Na at 2.37–2.75 Å
O ×4 at 0.8019 0.3599 0.0788; neighbours 1 Si at 1.63 Å, 1 Zr at 2.11 Å, 2 Na at 2.36 Å
O ×4 at 0.5603 0.9019 0.9176; neighbours 1 P at 1.51 Å, 1 La at 2.43 Å, 2 Na at 2.50–2.53 Å
O ×4 at 0.7500 0.8902 0.9239; neighbours 1 Si at 1.61 Å, 1 La at 2.39 Å, 3 Na at 2.46–2.58 Å
O ×4 at 0.6865 0.1834 0.9175; neighbours 1 P at 1.52 Å, 2 Na at 2.39–2.43 Å, 1 La at 2.49 Å
O ×4 at 0.7543 0.0915 0.7451; neighbours 1 P at 1.55 Å, 1 Zr at 2.20 Å, 2 Na at 2.58–2.80 Å
O ×4 at 0.5761 0.1607 0.7114; neighbours 1 P at 1.55 Å, 1 Zr at 2.17 Å, 1 La at 2.83 Å
O ×4 at 0.6479 0.8534 0.7503; neighbours 1 Si at 1.69 Å, 1 Zr at 2.04 Å, 3 Na at 2.45–2.60 Å
Volume 270.1 Å³ per formula unit, formation energy −59.51 eV per formula unit